## MnNiAs polymorphs (computed, machine-learned potential, ±1.9 kJ/mol)

a) Pnma, 41.7 Å³ per formula unit, energy above the lowest 0.0 kJ/mol
   Mn: 5 As at 2.60–2.70 Å, 6 Ni at 2.74–2.98 Å, 4 Mn at 3.18–3.29 Å
   Ni: 4 As at 2.36–2.41 Å, 2 Ni at 2.69 Å, 6 Mn at 2.74–2.98 Å
   As: 4 Ni at 2.36–2.41 Å, 5 Mn at 2.60–2.70 Å

b) P-62m, 41.2 Å³ per formula unit, energy above the lowest 0.5 kJ/mol
   Mn: 5 As at 2.56–2.63 Å, 6 Ni at 2.80–2.91 Å, 6 Mn at 3.23–3.72 Å
   Ni: 4 As at 2.37–2.41 Å, 2 Ni at 2.67 Å, 6 Mn at 2.80–2.91 Å
   As: 3 Ni at 2.37 Å, 6 Mn at 2.63 Å
   As: 6 Ni at 2.41 Å, 3 Mn at 2.56 Å

c) F-43m, 44.5 Å³ per formula unit, energy above the lowest 10.1 kJ/mol
   Mn: 4 Ni at 2.44 Å, 6 As at 2.81 Å
   Ni: 4 Mn at 2.44 Å, 4 As at 2.44 Å
   As: 4 Ni at 2.44 Å, 6 Mn at 2.81 Å

---

## MnNiGe polymorphs (±0.5 kcal/mol)

a) P6_3/mmc, 38.8 Å³ per formula unit, relative energy 1.2 kcal/mol; a = 4.076 Å, c = 5.389 Å
   Mn (0.000, 0.000, 0.500): 2 Mn at 2.69 Å, 6 Ge at 2.71 Å, 6 Ni at 2.71 Å
   Ni (0.333, 0.667, 0.750): 5 Ge at 2.35–2.69 Å, 6 Mn at 2.71 Å
   Ge (0.667, 0.333, 0.750): 5 Ni at 2.35–2.69 Å, 6 Mn at 2.71 Å

b) P-3m1, 39.6 Å³ per formula unit, relative energy 12.3 kcal/mol; a = 4.045 Å, c = 5.598 Å
   Mn (0.333, 0.667, 0.166): 6 Ge at 2.51–2.99 Å, 5 Ni at 2.59–3.01 Å, 3 Mn at 2.98 Å
   Ni (0.667, 0.333, 0.371): 3 Ge at 2.44 Å, 5 Mn at 2.59–3.01 Å, 3 Ni at 2.74 Å
   Ge (0.000, 0.000, 0.000): 6 Mn at 2.51 Å, 2 Ge at 2.80 Å
   Ge (0.000, 0.000, 0.500): 6 Ni at 2.44 Å, 2 Ge at 2.80 Å, 6 Mn at 2.99 Å

c) F-43m, 43.8 Å³ per formula unit, relative energy 9.7 kcal/mol; a = 5.597 Å
   Mn (0.000, 0.000, 0.500): 4 Ni at 2.42 Å, 6 Ge at 2.80 Å
   Ni (0.750, 0.750, 0.250): 4 Mn at 2.42 Å, 4 Ge at 2.42 Å
   Ge (0.000, 0.500, 0.500): 4 Ni at 2.42 Å, 6 Mn at 2.80 Å

d) Pnma, 39.6 Å³ per formula unit, relative energy 0.0 kcal/mol; a = 6.077 Å, b = 3.681 Å, c = 7.073 Å
   Mn (0.470, 0.750, 0.323): 5 Ge at 2.56–2.64 Å, 6 Ni at 2.79–2.89 Å, 6 Mn at 3.13–3.68 Å
   Ni (0.143, 0.250, 0.440): 4 Ge at 2.33–2.38 Å, 2 Ni at 2.66 Å, 6 Mn at 2.79–2.89 Å
   Ge (0.259, 0.250, 0.127): 4 Ni at 2.33–2.38 Å, 5 Mn at 2.56–2.64 Å

---

## MnNiP polymorphs (±7 meV/atom)

1) Pnma, 35.2 Å³ per formula unit, energy above the lowest 14 meV/atom; a = 5.937 Å, b = 3.494 Å, c = 6.791 Å
   Mn (0.031, 0.750, 0.666): 5 P at 2.43–2.55 Å, 6 Ni at 2.71–2.80 Å, 6 Mn at 2.88–3.49 Å
   Ni (0.140, 0.750, 0.065): 4 P at 2.21–2.28 Å, 2 Ni at 2.57 Å, 6 Mn at 2.71–2.80 Å
   P (0.763, 0.750, 0.128): 4 Ni at 2.21–2.28 Å, 5 Mn at 2.43–2.55 Å

2) P-62m, 35.0 Å³ per formula unit, energy above the lowest 0 meV/atom; a = 5.905 Å, c = 3.478 Å
   Mn (0.599, 0.000, 0.500): 5 P at 2.37–2.50 Å, 6 Ni at 2.67–2.71 Å, 6 Mn at 3.12–3.48 Å
   Ni (0.255, 0.000, 0.000): 4 P at 2.24–2.30 Å, 2 Ni at 2.61 Å, 6 Mn at 2.67–2.71 Å
   P (0.000, 0.000, 0.500): 6 Ni at 2.30 Å, 3 Mn at 2.37 Å
   P (0.333, 0.667, 0.000): 3 Ni at 2.24 Å, 6 Mn at 2.50 Å

3) F-43m, 40.9 Å³ per formula unit, energy above the lowest 221 meV/atom; a = 5.469 Å
   Mn (0.250, 0.250, 0.250): 4 Ni at 2.37 Å, 6 P at 2.73 Å
   Ni (0.000, 0.000, 0.000): 4 P at 2.37 Å, 4 Mn at 2.37 Å
   P (0.750, 0.250, 0.250): 4 Ni at 2.37 Å, 6 Mn at 2.73 Å

---

## MnO polymorphs (±1.3 kJ/mol)

A) Fm-3m, 21.6 Å³ per formula unit, relative energy 0.0 kJ/mol; a = 4.422 Å
   Mn (0.500, 0.500, 0.500): 6 O at 2.21 Å
   O (0.500, 0.000, 0.500): 6 Mn at 2.21 Å

B) F-43m, 26.8 Å³ per formula unit, relative energy 11.2 kJ/mol; a = 4.749 Å
   Mn (0.250, 0.750, 0.250): 4 O at 2.06 Å
   O (0.000, 0.500, 0.500): 4 Mn at 2.06 Å

C) P6_3mc, 26.9 Å³ per formula unit, relative energy 9.1 kJ/mol; a = 3.401 Å, c = 5.363 Å
   Mn (0.667, 0.333, 0.500): 4 O at 2.06 Å
   O (0.667, 0.333, 0.886): 4 Mn at 2.06 Å

---

## MnO2 polymorphs (±0.5 kcal/mol)

a) Cm, 30.3 Å³ per formula unit, energy above the lowest 7.8 kcal/mol
   Mn: 6 O at 1.79–2.19 Å, 1 to 4 Mn at 2.57–2.81 Å
   O: 2 to 4 Mn at 1.79–2.19 Å
b) Pnma, 30.5 Å³ per formula unit, energy above the lowest 2.4 kcal/mol
   Mn: 6 O at 1.87–1.92 Å
   O: 3 Mn at 1.87–1.92 Å
c) Imm2, 29.6 Å³ per formula unit, energy above the lowest 14.9 kcal/mol
   Mn: 6 O at 1.79–2.02 Å, 3 Mn at 2.49–2.78 Å
   O: 2 to 4 Mn at 1.79–2.02 Å
d) Pnnm, 27.6 Å³ per formula unit, energy above the lowest 0.0 kcal/mol
   Mn: 6 O at 1.87–1.90 Å
   O: 3 Mn at 1.87–1.90 Å
e) P6_3/mmc, 34.5 Å³ per formula unit, energy above the lowest 5.2 kcal/mol
   Mn: 6 O at 1.90 Å
   O: 3 Mn at 1.90 Å
f) C2/m, 28.8 Å³ per formula unit, energy above the lowest 0.4 kcal/mol
   Mn: 6 O at 1.87–1.90 Å
   O: 3 Mn at 1.87–1.90 Å
g) Pmmn, 30.7 Å³ per formula unit, energy above the lowest 11.4 kcal/mol
   Mn: 6 O at 1.79–2.01 Å
   O: 2 to 4 Mn at 1.79–2.01 Å
h) R-3m, 31.4 Å³ per formula unit, energy above the lowest 4.1 kcal/mol
   Mn: 6 O at 1.90 Å
   O: 3 Mn at 1.90 Å

---

## MnOF polymorphs (±1.9 kJ/mol)

1) Cm, 32.0 Å³ per formula unit, relative energy 13.2 kJ/mol; a = 9.287 Å, b = 12.131 Å, c = 4.544 Å, β = 90.1 °
   Mn: 3 O at 1.84–2.04 Å, 3 F at 1.92–2.29 Å, 0 to 1 Mn at 2.80 Å
   O: 3 Mn at 1.84–2.04 Å
   F: 3 Mn at 1.92–2.29 Å

2) Cmmm, 32.7 Å³ per formula unit, relative energy 0.0 kJ/mol; a = 6.134 Å, b = 7.151 Å, c = 2.982 Å
   Mn: 2 to 4 O at 1.86–1.92 Å, 2 to 4 F at 2.01–2.23 Å
   O: 3 Mn at 1.86–1.92 Å
   F: 3 Mn at 2.01–2.23 Å

3) P1, 31.5 Å³ per formula unit, relative energy 19.3 kJ/mol; a = 4.517 Å, b = 5.521 Å, c = 10.119 Å, α = 90.1 °, β = 90.8 °, γ = 91.8 °
   Mn: 2 to 4 O at 1.83–2.10 Å, 2 to 4 F at 1.90–2.31 Å
   O: 3 Mn at 1.83–2.10 Å
   F: 3 Mn at 1.90–2.31 Å